# Crystal structures (computed, ±6 kJ/mol per atom)

BaTbO3
Space group P-1 (No. 2), 10 atoms in the conventional cell
Cell: a = 6.019 Å, b = 6.027 Å, c = 6.044 Å, α = 60.12 °, β = 60.29 °, γ = 89.96 °
Ba ×2 at 0.7492 0.2478 0.5004; neighbours 12 O at 2.75–3.32 Å
Tb ×1 at 0.5000 0.5000 0.0000; neighbours 6 O at 2.15 Å
Tb ×1 at 0.0000 0.0000 0.0000; neighbours 6 O at 2.15 Å
O ×2 at 0.2557 0.2285 0.5000; neighbours 2 Tb at 2.15 Å, 4 Ba at 2.87–3.16 Å
O ×2 at 0.2945 0.2198 0.9858; neighbours 2 Tb at 2.15 Å, 4 Ba at 2.77–3.30 Å
O ×2 at 0.7994 0.2994 0.9755; neighbours 2 Tb at 2.15 Å, 4 Ba at 2.75–3.32 Å
Volume 78.0 Å³ per formula unit, formation energy -1610 kJ/mol

UMn2SiC
Space group Cmcm (No. 63), 20 atoms in the conventional cell
Cell: a = 3.613 Å, b = 10.760 Å, c = 7.024 Å
U ×4 at 0.5000 0.4566 0.7500; neighbours 4 C at 2.56 Å, 3 Si at 2.98–3.01 Å, 10 Mn at 3.13–3.38 Å, 4 U at 3.61–3.63 Å
Mn ×8 at 0.5000 0.1686 0.5588; neighbours 1 C at 1.86 Å, 3 Si at 2.37–2.40 Å, 6 Mn at 2.65–3.72 Å, 5 U at 3.13–3.38 Å
Si ×4 at 0.0000 0.2364 0.7500; neighbours 6 Mn at 2.37–2.40 Å, 3 U at 2.98–3.01 Å
C ×4 at 0.0000 0.5000 0.5000; neighbours 2 Mn at 1.86 Å, 4 U at 2.56 Å
Volume 68.3 Å³ per formula unit, formation energy -207 kJ/mol